# Reactions of PtO2 with oxides of group 3 (calculated, machine-learned potential, ±4 kcal/mol)

- Sc: reaction Sc2O3 + 2 PtO2 -> Sc2Pt2O7, energy per formula unit of product -18 kcal/mol, change in volume -3.2 %
- Y: reaction Y2O3 + 2 PtO2 -> Y2Pt2O7, energy per formula unit of product -40 kcal/mol, change in volume -5.0 %
- La: reaction La2O3 + 2 PtO2 -> La2Pt2O7, energy per formula unit of product -30 kcal/mol, change in volume 0.0 %